Relaxed crystal structures (calculated, ±3 kJ/mol per atom)

NaPrHfSnO6
Space group F-43m (No. 216), 40 atoms in the conventional cell
Cell: a = 8.057 Å
Na ×4 at 0.5000 0.5000 0.5000
Pr ×4 at 0.0000 0.0000 0.0000
Hf ×4 at 0.2500 0.7500 0.2500
Sn ×4 at 0.2500 0.7500 0.7500
O ×24 at 0.2500 0.7500 0.5017
Volume 130.8 Å³ per formula unit, formation energy -2771 kJ/mol
Same arrangement of atoms: SrEuZrGeO6, BaMnInWO6, CaEuDyVO6, BaSrYbReO6

Na4HfS4O18
Space group C2/c (No. 15), 108 atoms in the conventional cell
Cell: a = 8.783 Å, b = 9.666 Å, c = 17.143 Å, β = 91.52 °
Na ×8 at 0.6622 0.8232 0.9161
Na ×8 at 0.7397 0.0995 0.0490
Hf ×4 at 0.5000 0.3716 0.7500
S ×8 at 0.9321 0.0453 0.8759
S ×8 at 0.5247 0.8632 0.0976
O ×8 at 0.0811 0.9750 0.8559
O ×8 at 0.8397 0.0069 0.8024
O ×8 at 0.4514 0.6925 0.8817
O ×8 at 0.8654 0.9819 0.9429
O ×8 at 0.6599 0.8434 0.0509
O ×8 at 0.5087 0.0086 0.1168
O ×8 at 0.3884 0.8049 0.0604
O ×8 at 0.5541 0.2162 0.6737
O ×8 at 0.2533 0.7926 0.7632
Volume 363.7 Å³ per formula unit, formation energy -4586 kJ/mol

Na8Sc2Hf2Si5SO24
Space group P1 (No. 1), 126 atoms in the conventional cell
Cell: a = 9.069 Å, b = 9.073 Å, c = 22.016 Å, α = 89.60 °, β = 89.53 °, γ = 60.06 °
Na: neighbours 6 to 8 O at 2.30–3.04 Å
Hf: neighbours 6 O at 1.94–2.36 Å
Sc: neighbours 6 O at 1.97–2.43 Å
Si: neighbours 4 O at 1.60–1.65 Å
S: neighbours 4 O at 1.45–1.48 Å
O: neighbours 0 to 1 Si at 1.60–1.65 Å, 0 to 1 Sc at 1.97–2.43 Å, 1 to 4 Na at 2.30–3.04 Å, 0 to 1 Hf at 1.94–2.36 Å, 0 to 1 S at 1.45–1.48 Å
Volume 523.2 Å³ per formula unit, formation energy -12033 kJ/mol

Na3ScHf3Si3S3O24
Space group P1 (No. 1), 111 atoms in the conventional cell
Cell: a = 8.862 Å, b = 8.881 Å, c = 22.631 Å, α = 90.15 °, β = 90.28 °, γ = 119.63 °
Na: neighbours 5 to 8 O at 2.25–3.03 Å
Hf: neighbours 6 O at 1.91–2.29 Å
Sc: neighbours 6 O at 1.94–2.54 Å
Si: neighbours 4 O at 1.59–1.65 Å
S: neighbours 4 O at 1.44–1.50 Å
O: neighbours 0 to 1 S at 1.44–1.50 Å, 0 to 1 Sc at 1.94–2.54 Å, 0 to 1 Si at 1.59–1.65 Å, 0 to 2 Na at 2.25–3.03 Å, 0 to 1 Hf at 1.91–2.29 Å
Volume 516.0 Å³ per formula unit, formation energy -9890 kJ/mol

Na3ScHfSi2SO12
Space group Cc (No. 9), 80 atoms in the conventional cell
Cell: a = 15.586 Å, b = 9.044 Å, c = 9.130 Å, β = 125.78 °
Na ×4 at 0.6860 0.4360 0.6095
Na ×4 at 0.3317 0.4303 0.8946
Na ×4 at 0.7750 0.7299 0.5380
Hf ×4 at 0.0999 0.2424 0.6413
Sc ×4 at 0.8933 0.7430 0.3478
Si ×4 at 0.3469 0.0974 0.9618
Si ×4 at 0.4946 0.5464 0.2478
S ×4 at 0.1486 0.5948 0.5332
O ×4 at 0.8284 0.6347 0.1130
O ×4 at 0.9229 0.9432 0.2803
O ×4 at 0.0435 0.6458 0.4680
O ×4 at 0.1684 0.3776 0.8964
O ×4 at 0.0725 0.0619 0.7282
O ×4 at 0.9617 0.3371 0.5260
O ×4 at 0.7255 0.8269 0.2028
O ×4 at 0.4184 0.3555 0.5703
O ×4 at 0.8320 0.5762 0.4152
O ×4 at 0.2603 0.1904 0.7760
O ×4 at 0.5786 0.6441 0.4274
O ×4 at 0.1617 0.4350 0.5724
Volume 261.0 Å³ per formula unit, formation energy -5530 kJ/mol

Na10Sc4Hf4Si7S5O48
Space group P1 (No. 1), 234 atoms in the conventional cell
Cell: a = 8.954 Å, b = 15.531 Å, c = 22.375 Å, α = 89.51 °, β = 89.87 °, γ = 89.94 °
Na: neighbours 4 to 10 O at 2.23–3.05 Å
Hf: neighbours 6 O at 1.92–2.30 Å
Sc: neighbours 6 O at 1.95–2.39 Å
Si: neighbours 4 O at 1.59–1.66 Å
S: neighbours 4 O at 1.44–1.50 Å
O: neighbours 0 to 1 S at 1.44–1.50 Å, 0 to 1 Sc at 1.95–2.39 Å, 0 to 3 Na at 2.23–3.05 Å, 0 to 1 Si at 1.59–1.66 Å, 0 to 1 Hf at 1.92–2.30 Å
Volume 1037.2 Å³ per formula unit, formation energy -21121 kJ/mol

Na6Hf8Si7S5O48
Space group P1 (No. 1), 222 atoms in the conventional cell
Cell: a = 8.852 Å, b = 15.392 Å, c = 23.037 Å, α = 89.90 °, β = 89.93 °, γ = 89.97 °
Na: neighbours 5 to 7 O at 2.28–2.99 Å
Hf: neighbours 6 O at 1.90–2.35 Å
Si: neighbours 4 O at 1.59–1.64 Å
S: neighbours 4 O at 1.44–1.50 Å
O: neighbours 0 to 1 Si at 1.59–1.64 Å, 1 Hf at 1.90–2.35 Å, 0 to 2 Na at 2.28–2.99 Å, 0 to 1 S at 1.44–1.50 Å
Volume 1046.2 Å³ per formula unit, formation energy -20297 kJ/mol

Na14Hf8Si11SO48
Space group P1 (No. 1), 246 atoms in the conventional cell
Cell: a = 9.104 Å, b = 15.764 Å, c = 22.087 Å, α = 90.14 °, β = 90.05 °, γ = 90.01 °
Na: neighbours 6 to 8 O at 2.34–3.05 Å
Hf: neighbours 6 O at 1.95–2.35 Å
Si: neighbours 4 O at 1.61–1.64 Å
S: neighbours 4 O at 1.46 Å
O: neighbours 0 to 1 S at 1.46 Å, 1 Hf at 1.95–2.35 Å, 0 to 3 Na at 2.34–3.05 Å, 0 to 1 Si at 1.61–1.64 Å
Volume 1056.6 Å³ per formula unit, formation energy -24296 kJ/mol

---

Relaxed crystal structures (±0.03 eV/atom)

### Na6Hf4Si5SO24
Space group P1 (No. 1), 120 atoms in the conventional cell
Cell: a = 9.046 Å, b = 9.046 Å, c = 22.268 Å, α = 89.85 °, β = 89.66 °, γ = 60.03 °
Na: neighbours 6 to 8 O at 2.29–3.05 Å
Hf: neighbours 6 O at 1.95–2.34 Å
Si: neighbours 4 O at 1.60–1.64 Å
S: neighbours 4 O at 1.45–1.48 Å
O: neighbours 0 to 1 Si at 1.60–1.64 Å, 1 Hf at 1.95–2.34 Å, 0 to 3 Na at 2.29–3.05 Å, 0 to 1 S at 1.45–1.48 Å
Volume 526.2 Å³ per formula unit, formation energy -3.018 eV/atom

### Na2Hf2Si2SO12
Space group Cc (No. 9), 76 atoms in the conventional cell
Cell: a = 15.508 Å, b = 8.986 Å, c = 9.162 Å, β = 125.37 °
Na ×4 at 0.8160 0.5585 0.2428; neighbours 7 O at 2.37–2.95 Å
Na ×4 at 0.2191 0.2461 0.4948; neighbours 6 O at 2.30–2.90 Å
Hf ×4 at 0.4003 0.2424 0.9356; neighbours 6 O at 1.96–2.24 Å
Hf ×4 at 0.6074 0.7485 0.0640; neighbours 6 O at 1.98–2.21 Å
Si ×4 at 0.0014 0.4573 0.2431; neighbours 4 O at 1.60–1.63 Å
Si ×4 at 0.6520 0.3999 0.2661; neighbours 4 O at 1.62 Å
S ×4 at 0.8542 0.9020 0.2429; neighbours 4 O at 1.45–1.48 Å
O ×4 at 0.8441 0.8634 0.0795; neighbours 1 S at 1.45 Å, 1 Hf at 2.24 Å
O ×4 at 0.9220 0.5515 0.0605; neighbours 1 Si at 1.63 Å, 1 Hf at 1.98 Å, 2 Na at 2.57–2.95 Å
O ×4 at 0.0372 0.8402 0.1017; neighbours 1 Si at 1.62 Å, 1 Hf at 1.96 Å
O ×4 at 0.1685 0.1320 0.9550; neighbours 1 Si at 1.62 Å, 1 Hf at 2.02 Å, 1 Na at 2.37 Å
O ×4 at 0.0612 0.4249 0.9063; neighbours 1 Si at 1.62 Å, 1 Hf at 1.98 Å
O ×4 at 0.9563 0.1482 0.9017; neighbours 1 S at 1.47 Å, 1 Hf at 2.12 Å
O ×4 at 0.2429 0.1818 0.7583; neighbours 1 Si at 1.63 Å, 1 Hf at 2.07 Å, 2 Na at 2.30–2.48 Å
O ×4 at 0.9231 0.6464 0.7648; neighbours 1 Si at 1.63 Å, 1 Hf at 1.99 Å, 2 Na at 2.41–2.81 Å
O ×4 at 0.3423 0.4377 0.7493; neighbours 1 S at 1.46 Å, 1 Hf at 2.24 Å, 1 Na at 2.63 Å
O ×4 at 0.7726 0.8237 0.2494; neighbours 1 S at 1.48 Å, 1 Hf at 2.21 Å, 2 Na at 2.49–2.90 Å
O ×4 at 0.0828 0.3553 0.2337; neighbours 1 Si at 1.60 Å, 1 Hf at 2.04 Å, 1 Na at 2.30 Å
O ×4 at 0.6639 0.5783 0.2506; neighbours 1 Si at 1.63 Å, 1 Hf at 2.07 Å, 2 Na at 2.41 Å
Volume 260.3 Å³ per formula unit, formation energy -2.904 eV/atom

### Na2Hf4Si3S3O24
Space group P1 (No. 1), 108 atoms in the conventional cell
Cell: a = 8.849 Å, b = 8.858 Å, c = 22.914 Å, α = 89.75 °, β = 89.36 °, γ = 60.03 °
Na: neighbours 5 to 6 O at 2.24–3.02 Å
Hf: neighbours 6 O at 1.91–2.35 Å
Si: neighbours 4 O at 1.59–1.66 Å
S: neighbours 4 O at 1.44–1.48 Å
O: neighbours 0 to 1 Si at 1.59–1.66 Å, 1 Hf at 1.91–2.35 Å, 0 to 1 S at 1.44–1.48 Å, 0 to 2 Na at 2.24–3.02 Å
Volume 518.6 Å³ per formula unit, formation energy -2.779 eV/atom

### Na6Hf4Sn4Si7S5O48
Space group P1 (No. 1), 222 atoms in the conventional cell
Cell: a = 8.816 Å, b = 15.264 Å, c = 22.548 Å, α = 89.80 °, β = 89.85 °, γ = 89.95 °
Na: neighbours 5 to 8 O at 2.26–3.01 Å
Hf: neighbours 6 O at 1.90–2.34 Å
Si: neighbours 4 O at 1.58–1.65 Å
Sn: neighbours 6 O at 1.91–2.30 Å
S: neighbours 4 O at 1.44–1.50 Å
O: neighbours 0 to 1 Si at 1.58–1.65 Å, 0 to 1 Sn at 1.91–2.30 Å, 0 to 2 Na at 2.26–3.01 Å, 0 to 1 Hf at 1.90–2.34 Å, 0 to 1 S at 1.44–1.50 Å
Volume 1011.4 Å³ per formula unit, formation energy -2.513 eV/atom

### Na2Hf2Sn2Si3S3O24
Space group P1 (No. 1), 108 atoms in the conventional cell
Cell: a = 8.689 Å, b = 8.689 Å, c = 22.895 Å, α = 89.36 °, β = 88.82 °, γ = 60.02 °
Na: neighbours 5 to 6 O at 2.21–2.87 Å
Hf: neighbours 6 O at 1.91–2.29 Å
Si: neighbours 4 O at 1.59–1.65 Å
Sn: neighbours 6 O at 1.92–2.32 Å
S: neighbours 4 O at 1.44–1.49 Å
O: neighbours 0 to 1 Si at 1.59–1.65 Å, 0 to 1 Hf at 1.91–2.29 Å, 0 to 1 S at 1.44–1.49 Å, 0 to 2 Na at 2.21–2.87 Å, 0 to 1 Sn at 1.92–2.32 Å
Volume 499.0 Å³ per formula unit, formation energy -2.438 eV/atom

### Na14Hf4Sn4Si11SO48
Space group P1 (No. 1), 246 atoms in the conventional cell
Cell: a = 9.030 Å, b = 15.655 Å, c = 21.985 Å, α = 89.98 °, β = 89.88 °, γ = 89.94 °
Na: neighbours 6 to 8 O at 2.31–3.04 Å
Hf: neighbours 6 O at 1.95–2.35 Å
Si: neighbours 4 O at 1.60–1.64 Å
Sn: neighbours 6 O at 1.95–2.28 Å
S: neighbours 4 O at 1.46 Å
O: neighbours 0 to 1 S at 1.46 Å, 0 to 1 Sn at 1.95–2.28 Å, 0 to 3 Na at 2.31–3.04 Å, 0 to 1 Si at 1.60–1.64 Å, 0 to 1 Hf at 1.95–2.35 Å
Volume 1035.9 Å³ per formula unit, formation energy -2.783 eV/atom

### Na2HfSnSi2SO12
Space group P1 (No. 1), 114 atoms in the conventional cell
Cell: a = 8.880 Å, b = 8.887 Å, c = 22.270 Å, α = 89.60 °, β = 89.58 °, γ = 60.14 °
Na: neighbours 6 to 7 O at 2.27–2.94 Å
Hf: neighbours 6 O at 1.96–2.23 Å
Si: neighbours 4 O at 1.60–1.64 Å
Sn: neighbours 6 O at 1.93–2.22 Å
S: neighbours 4 O at 1.45–1.48 Å
O: neighbours 0 to 1 S at 1.45–1.48 Å, 0 to 1 Sn at 1.93–2.22 Å, 0 to 1 Si at 1.60–1.64 Å, 0 to 2 Na at 2.27–2.94 Å, 0 to 1 Hf at 1.96–2.23 Å
Volume 254.0 Å³ per formula unit, formation energy -2.587 eV/atom

### Na2Hf4Ta4Si7S5O48
Space group P1 (No. 1), 210 atoms in the conventional cell
Cell: a = 8.781 Å, b = 15.251 Å, c = 22.651 Å, α = 88.97 °, β = 89.96 °, γ = 89.99 °
Na: neighbours 5 to 6 O at 2.28–2.86 Å
Hf: neighbours 6 O at 1.91–2.27 Å
Ta: neighbours 6 O at 1.83–2.28 Å
Si: neighbours 4 O at 1.57–1.68 Å
S: neighbours 4 O at 1.44–1.50 Å
O: neighbours 0 to 1 Si at 1.57–1.68 Å, 0 to 1 Hf at 1.91–2.27 Å, 0 to 2 Na at 2.28–2.86 Å, 0 to 1 Ta at 1.83–2.28 Å, 0 to 1 S at 1.44–1.50 Å
Volume 1011.0 Å³ per formula unit, formation energy -2.732 eV/atom